# Relaxed crystal structure (computed, ±0.7 kcal/mol per atom)

Sr2PrSbO6
Space group Pn-3 (No. 201), 40 atoms in the conventional cell, origin choice 2
Cell: a = 8.388 Å
Sr ×2 at 0.2500 0.2500 0.2500; neighbours 12 O at 2.96 Å
Sr ×6 at 0.7500 0.7500 0.2500; neighbours 8 O at 2.53–3.04 Å
Pr ×4 at 0.5000 0.5000 0.5000; neighbours 6 O at 2.31 Å
Sb ×4 at 0.0000 0.0000 0.0000; neighbours 6 O at 1.98 Å
O ×24 at 0.9664 0.0404 0.2302; neighbours 1 Sb at 1.98 Å, 1 Pr at 2.31 Å, 3 Sr at 2.53–3.04 Å
Volume 147.5 Å³ per formula unit, formation energy -674 kcal/mol


# Relaxed crystal structure (±0.03 eV per atom)

### Sr4Br6O
Space group P6_3mc (No. 186), 22 atoms in the conventional cell
Cell: a = 9.796 Å, c = 7.509 Å
Sr ×6 at 0.5998 0.7999 0.4984; neighbours 1 O at 2.38 Å, 7 Br at 3.09–3.37 Å
Sr ×2 at 0.3333 0.6667 0.0837; neighbours 1 O at 2.36 Å, 9 Br at 3.13–3.75 Å
Br ×6 at 0.0678 0.5339 0.7942; neighbours 6 Sr at 3.13–3.75 Å
Br ×6 at 0.8620 0.7239 0.6118; neighbours 4 Sr at 3.09–3.32 Å
O ×2 at 0.6667 0.3333 0.8981; neighbours 4 Sr at 2.36–2.38 Å
Volume 312.0 Å³ per formula unit, formation energy -28.85 eV per formula unit
Same arrangement of atoms: K6MnSe4, Ca4Cl6O, Sr4I6O, Ba4Cl6O